# Crystal structure (calculated, machine-learned potential, ±0.03 eV per atom)

### Cs2NaInF6
Space group Fm-3m (No. 225), 40 atoms in the conventional cell
Cell: a = 8.820 Å
Cs ×8 at 0.7500 0.2500 0.2500; neighbours 12 F at 3.12 Å
Na ×4 at 0.0000 0.0000 0.5000; neighbours 6 F at 2.34 Å
In ×4 at 0.5000 0.0000 0.5000; neighbours 6 F at 2.07 Å
F ×24 at 0.7351 0.0000 0.5000; neighbours 1 In at 2.07 Å, 1 Na at 2.34 Å, 4 Cs at 3.12 Å
Volume 171.5 Å³ per formula unit, formation energy -30.14 eV per formula unit
Same arrangement of atoms: Ba2PuTiO6, K2HgSbCl6, Ba2FeUO6, Sr2CrWO6